Relaxed crystal structures (computed, ±0.07 eV/atom)

### KMg14CO16
Space group Cm (No. 8), 64 atoms in the conventional cell
Cell: a = 12.160 Å, b = 12.129 Å, c = 4.263 Å, β = 90.63 °
K ×2 at 0.4809 0.5000 0.9989
Mg ×4 at 0.2439 0.2530 0.0011
Mg ×4 at 0.6265 0.6226 0.5015
Mg ×4 at 0.8781 0.8663 0.4992
Mg ×4 at 0.8734 0.3744 0.5129
Mg ×4 at 0.1280 0.6279 0.4931
Mg ×2 at 0.7345 0.5000 0.0033
Mg ×4 at 0.0097 0.7471 0.0004
Mg ×2 at 0.2330 0.5000 0.9964
C ×2 at 0.9503 0.5000 0.0804
O ×4 at 0.6383 0.3665 0.0015
O ×4 at 0.8901 0.5955 0.0102
O ×4 at 0.8718 0.1571 0.0002
O ×4 at 0.1321 0.3696 0.9924
O ×2 at 0.7553 0.5000 0.5053
O ×4 at 0.0020 0.7417 0.5018
O ×2 at 0.2511 0.5000 0.4970
O ×2 at 0.5139 0.5000 0.4999
O ×4 at 0.7534 0.7436 0.5014
O ×2 at 0.9876 0.5000 0.3873
Volume 314.3 Å³ per formula unit, formation energy -2.671 eV/atom

### NpPt3
Space group P6_3/mmc (No. 194), 16 atoms in the conventional cell
Cell: a = 5.783 Å, c = 9.594 Å
Np ×2 at 0.0000 0.0000 0.0000
Np ×2 at 0.6667 0.3333 0.7500
Pt ×6 at 0.5000 0.0000 0.0000
Pt ×6 at 0.6545 0.8273 0.7500
Volume 69.5 Å³ per formula unit, formation energy -0.764 eV/atom